## Relaxed crystal structures (computed, ±1.2 kcal/mol per atom)

### Ca4Mn3CrO11
Space group P1 (No. 1), 76 atoms in the conventional cell
Cell: a = 5.330 Å, b = 10.612 Å, c = 15.180 Å, α = 89.66 °, β = 89.88 °, γ = 89.60 °
Ca: neighbours 6 to 12 O at 2.22–3.15 Å
Mn: neighbours 4 to 6 O at 1.82–2.05 Å
Cr: neighbours 4 to 6 O at 1.70–2.12 Å
O: neighbours 0 to 2 Mn at 1.82–2.05 Å, 2 to 4 Ca at 2.22–3.15 Å, 0 to 2 Cr at 1.70–2.12 Å
Volume 214.6 Å³ per formula unit, formation energy -1126 kcal/mol

### Mn4As3
Space group C2/m (No. 12), 28 atoms in the conventional cell
Cell: a = 13.288 Å, b = 3.686 Å, c = 9.589 Å, β = 102.64 °
Mn ×4 at 0.2193 0.0000 0.1565; neighbours 6 As at 2.57–2.71 Å, 6 Mn at 2.85–3.69 Å
Mn ×4 at 0.3496 0.0000 0.5507; neighbours 5 As at 2.58–2.65 Å, 10 Mn at 2.84–3.69 Å
Mn ×4 at 0.4341 0.0000 0.2843; neighbours 5 As at 2.50–2.59 Å, 9 Mn at 2.77–3.69 Å
Mn ×2 at 0.5000 0.5000 0.5000; neighbours 4 As at 2.49–2.57 Å, 10 Mn at 2.77–3.69 Å
Mn ×2 at 0.0000 0.0000 0.0000; neighbours 6 As at 2.57–2.59 Å, 8 Mn at 2.97–3.69 Å
As ×4 at 0.0627 0.0000 0.2731; neighbours 7 Mn at 2.49–2.60 Å
As ×4 at 0.1852 0.0000 0.6522; neighbours 8 Mn at 2.57–2.71 Å
As ×4 at 0.3674 0.0000 0.0200; neighbours 6 Mn at 2.50–2.60 Å
Volume 114.6 Å³ per formula unit, formation energy -53 kcal/mol

### Ba2Ga2O5
Space group P4/mmm (No. 123), 9 atoms in the conventional cell
Cell: a = 3.917 Å, c = 8.155 Å
Ba ×1 at 0.0000 0.0000 0.0000; neighbours 8 O at 2.71 Å
Ba ×1 at 0.0000 0.0000 0.5000; neighbours 12 O at 2.77–2.95 Å
Ga ×2 at 0.5000 0.5000 0.2717; neighbours 5 O at 1.86–1.99 Å
O ×4 at 0.5000 0.0000 0.2296; neighbours 2 Ga at 1.99 Å, 4 Ba at 2.71–2.95 Å
O ×1 at 0.5000 0.5000 0.5000; neighbours 2 Ga at 1.86 Å, 4 Ba at 2.77 Å
Volume 125.1 Å³ per formula unit, formation energy -532 kcal/mol

### TbRh2In
Space group Fm-3m (No. 225), 16 atoms in the conventional cell
Cell: a = 6.562 Å
Tb ×4 at 0.5000 0.0000 0.0000; neighbours 8 Rh at 2.84 Å, 6 In at 3.28 Å, 12 Tb at 4.64 Å
In ×4 at 0.0000 0.0000 0.0000; neighbours 8 Rh at 2.84 Å, 6 Tb at 3.28 Å
Rh ×8 at 0.7500 0.7500 0.7500; neighbours 4 Tb at 2.84 Å, 4 In at 2.84 Å, 6 Rh at 3.28 Å
Volume 70.6 Å³ per formula unit, formation energy -74 kcal/mol

* * *

## Relaxed crystal structures (±0.05 eV per atom)

YbNb3
Space group Cmcm (No. 63), 16 atoms in the conventional cell
Cell: a = 7.189 Å, b = 9.589 Å, c = 4.667 Å
Yb ×4 at 0.5000 0.1198 0.7500; neighbours 12 Nb at 2.96–3.60 Å, 4 Yb at 3.27–4.67 Å
Nb ×8 at 0.2123 0.1156 0.2500; neighbours 9 Nb at 2.79–3.52 Å, 4 Yb at 2.96–3.12 Å
Nb ×4 at 0.5000 0.3693 0.2500; neighbours 10 Nb at 2.79–3.42 Å, 4 Yb at 3.34–3.60 Å
Volume 80.4 Å³ per formula unit, formation energy 1.49 eV per formula unit

---

K2MnF6
Space group P6_3mc (No. 186), 18 atoms in the conventional cell
Cell: a = 5.637 Å, c = 9.165 Å
K ×2 at 0.0000 0.0000 0.1003; neighbours 12 F at 2.78–2.99 Å
K ×2 at 0.6667 0.3333 0.3738; neighbours 12 F at 2.79–2.85 Å
Mn ×2 at 0.6667 0.3333 0.7567; neighbours 6 F at 1.80 Å
F ×6 at 0.5172 0.4828 0.6415; neighbours 1 Mn at 1.80 Å, 4 K at 2.79–2.85 Å
F ×6 at 0.1791 0.8209 0.3649; neighbours 1 Mn at 1.80 Å, 4 K at 2.78–2.99 Å
Volume 126.1 Å³ per formula unit, formation energy -25.66 eV per formula unit

---

Co27Se32
Space group P-1 (No. 2), 59 atoms in the conventional cell
Cell: a = 10.492 Å, b = 10.702 Å, c = 10.735 Å, α = 69.74 °, β = 60.89 °, γ = 61.39 °
Co ×2 at 0.6423 0.3725 0.8777; neighbours 6 Se at 2.37–2.51 Å
Co ×2 at 0.8944 0.6208 0.1263; neighbours 6 Se at 2.32–2.46 Å
Co ×2 at 0.2446 0.2523 0.2428; neighbours 6 Se at 2.39–2.47 Å
Co ×2 at 0.8654 0.8752 0.3823; neighbours 6 Se at 2.39–2.49 Å
Co ×2 at 0.2422 0.5069 0.5070; neighbours 6 Se at 2.39–2.52 Å
Co ×2 at 0.1376 0.8687 0.3766; neighbours 6 Se at 2.36–2.54 Å
Co ×1 at 0.5000 0.5000 0.5000; neighbours 6 Se at 2.39–2.51 Å
Co ×2 at 0.2647 0.7474 0.7439; neighbours 6 Se at 2.39–2.51 Å
Co ×2 at 0.4875 0.7953 0.7594; neighbours 6 Se at 2.31–2.93 Å
Co ×2 at 0.3989 0.0992 0.6471; neighbours 6 Se at 2.28–2.82 Å
Co ×2 at 0.2858 0.9906 0.9686; neighbours 6 Se at 2.27–2.87 Å
Co ×2 at 0.3819 0.3626 0.8757; neighbours 6 Se at 2.40–2.46 Å
Co ×1 at 0.0000 0.0000 0.0000; neighbours 6 Se at 2.41–2.44 Å
Co ×2 at 0.9810 0.2642 0.2585; neighbours 6 Se at 2.37–2.53 Å
Co ×1 at 0.0000 0.5000 0.5000; neighbours 6 Se at 2.41–2.51 Å
Se ×2 at 0.8672 0.4251 0.0857; neighbours 5 Co at 2.40–2.51 Å
Se ×2 at 0.0038 0.4595 0.2910; neighbours 5 Co at 2.32–2.41 Å
Se ×2 at 0.1233 0.6687 0.3364; neighbours 5 Co at 2.38–2.49 Å
Se ×2 at 0.8873 0.9123 0.5818; neighbours 5 Co at 2.41–2.46 Å
Se ×2 at 0.2594 0.7079 0.5377; neighbours 5 Co at 2.36–2.42 Å
Se ×2 at 0.0079 0.9577 0.7862; neighbours 6 Co at 2.44–2.87 Å
Se ×2 at 0.5046 0.5342 0.7099; neighbours 6 Co at 2.42–2.93 Å
Se ×2 at 0.3780 0.9207 0.5797; neighbours 5 Co at 2.39 Å
Se ×2 at 0.1299 0.1623 0.8299; neighbours 5 Co at 2.40–2.44 Å
Se ×2 at 0.6105 0.5948 0.9184; neighbours 5 Co at 2.40–2.48 Å
Se ×2 at 0.5302 0.9696 0.7970; neighbours 4 Co at 2.27–2.40 Å
Se ×2 at 0.2336 0.2111 0.0359; neighbours 5 Co at 2.42–2.53 Å
Se ×2 at 0.6336 0.1691 0.8411; neighbours 4 Co at 2.38–2.40 Å
Se ×2 at 0.7548 0.2055 0.0440; neighbours 5 Co at 2.37–2.41 Å
Se ×2 at 0.6348 0.6695 0.3283; neighbours 5 Co at 2.42–2.51 Å
Se ×2 at 0.7420 0.7107 0.5498; neighbours 6 Co at 2.39–2.82 Å
Volume 914.3 Å³ per formula unit, formation energy -21.07 eV per formula unit